# Lowest-energy products of mixtures of solids, 0 K (calculated, machine-learned potential)

CeBr3 + Mg: no products of lower energy found
3 GeS2 + 4 Gd = 3 Ge + 2 Gd2S3   -461 ± 10 kcal/mol
3 PbS2 + 4 In = 2 Pb + 2 InS + PbIn2S4   -110 ± 10 kcal/mol
AsCl3 + YbCl3: no products of lower energy found

UF6 + CdF2: no products of lower energy found
2 GeI2 + 2 Pd -> GeI4 + Pd2Ge   −38 ± 4 kcal/mol
LaI3 + Ni: no products of lower energy found
Tl2O3 + 2 Gd -> 2 Tl + Gd2O3   −342 ± 3 kcal/mol
LiCl + Al: no products of lower energy found
2 HfTe2 + 2 CuTe -> HfTe3 + HfCu2Te3   −7 ± 7 kcal/mol
Gd2O3 + K2O -> 2 KGdO2   −29 ± 3 kcal/mol
Tl2O3 + Au: no products of lower energy found
ZrBr4 + GaBr3: no products of lower energy found
Dy2S3 + PdS: no products of lower energy found

Cs2Se + Sc2Se3: no products of lower energy found
2 HgS + Ru -> 2 Hg + RuS2   -105 ± 16 kJ/mol
WO3 + Re: no products of lower energy found